Relaxed crystal structure (computed, ±0.7 kcal/mol per atom)

### CAsN2S2OF5
Space group P2_1/c (No. 14), 48 atoms in the conventional cell
Cell: a = 7.855 Å, b = 10.179 Å, c = 9.473 Å, β = 117.09 °
As ×4 at 0.1779 0.1224 0.3826
C ×4 at 0.5035 0.6754 0.8233
S ×4 at 0.4269 0.4363 0.2824
S ×4 at 0.2338 0.8207 0.0588
N ×4 at 0.6186 0.4227 0.4477
N ×4 at 0.3351 0.7687 0.2368
O ×4 at 0.3995 0.2942 0.0295
F ×4 at 0.0883 0.3714 0.0177
F ×4 at 0.0233 0.5488 0.2567
F ×4 at 0.9104 0.7754 0.1839
F ×4 at 0.2832 0.1190 0.2584
F ×4 at 0.2815 0.5273 0.9601
Volume 168.6 Å³ per formula unit, formation energy -317 kcal/mol